Relaxed crystal structures (calculated, machine-learned potential, ±0.03 eV per atom)

### SbP4O12
Space group P2_1 (No. 4), 34 atoms in the conventional cell
Cell: a = 5.284 Å, b = 13.501 Å, c = 7.007 Å, β = 101.07 °
Sb ×2 at 0.5150 0.7496 0.1063; neighbours 6 O at 1.99–2.20 Å
P ×2 at 0.9813 0.8871 0.9827; neighbours 4 O at 1.49–1.57 Å
P ×2 at 0.9774 0.1012 0.8786; neighbours 4 O at 1.50–1.56 Å
P ×2 at 0.9096 0.6533 0.4990; neighbours 4 O at 1.44–1.62 Å
P ×2 at 0.7754 0.3180 0.3249; neighbours 4 O at 1.45–1.63 Å
O ×2 at 0.0888 0.7505 0.5016; neighbours 2 P at 1.58–1.62 Å
O ×2 at 0.8070 0.3394 0.8720; neighbours 1 P at 1.50 Å, 1 Sb at 2.12 Å
O ×2 at 0.2804 0.3819 0.9678; neighbours 1 P at 1.49 Å, 1 Sb at 2.20 Å
O ×2 at 0.3892 0.7474 0.8196; neighbours 1 P at 1.53 Å, 1 Sb at 1.99 Å
O ×2 at 0.1830 0.1737 0.9661; neighbours 1 P at 1.50 Å, 1 Sb at 2.04 Å
O ×2 at 0.0226 0.3437 0.2249; neighbours 2 P at 1.57–1.63 Å
O ×2 at 0.7120 0.1249 0.9117; neighbours 1 P at 1.50 Å, 1 Sb at 2.06 Å
O ×2 at 0.6433 0.6870 0.3961; neighbours 1 P at 1.52 Å, 1 Sb at 2.18 Å
O ×2 at 0.0288 0.5885 0.3429; neighbours 2 P at 1.56–1.62 Å
O ×2 at 0.9418 0.6023 0.6834; neighbours 1 P at 1.44 Å
O ×2 at 0.3418 0.9059 0.6118; neighbours 1 P at 1.45 Å
O ×2 at 0.0635 0.9983 0.9676; neighbours 2 P at 1.55–1.57 Å
Volume 245.3 Å³ per formula unit, formation energy -35.63 eV per formula unit

### SbP4O12
Space group P-1 (No. 2), 68 atoms in the conventional cell
Cell: a = 8.512 Å, b = 10.108 Å, c = 10.821 Å, α = 106.84 °, β = 93.41 °, γ = 90.21 °
Sb ×2 at 0.7331 0.9943 0.1811; neighbours 8 O at 2.01–2.19 Å
Sb ×2 at 0.2122 0.4975 0.3250; neighbours 5 O at 2.10–2.34 Å
P ×2 at 0.4866 0.7663 0.2307; neighbours 4 O at 1.45–1.61 Å
P ×2 at 0.6164 0.6824 0.9859; neighbours 4 O at 1.46–1.59 Å
P ×2 at 0.1052 0.8236 0.5385; neighbours 4 O at 1.47–1.59 Å
P ×2 at 0.9143 0.8521 0.7571; neighbours 4 O at 1.47–1.59 Å
P ×2 at 0.0351 0.2464 0.7156; neighbours 4 O at 1.48–1.62 Å
P ×2 at 0.8192 0.5418 0.3744; neighbours 4 O at 1.48–1.59 Å
P ×2 at 0.5968 0.3174 0.2333; neighbours 4 O at 1.46–1.59 Å
P ×2 at 0.6627 0.0326 0.8747; neighbours 4 O at 1.48–1.58 Å
O ×2 at 0.3111 0.1715 0.9740; neighbours 1 P at 1.53 Å, 1 Sb at 2.01 Å
O ×2 at 0.2915 0.4322 0.0858; neighbours 1 P at 1.46 Å
O ×2 at 0.2031 0.9434 0.6223; neighbours 1 P at 1.50 Å, 1 Sb at 2.07 Å
O ×2 at 0.7452 0.0568 0.0039; neighbours 1 P at 1.48 Å, 1 Sb at 2.19 Å
O ×2 at 0.2351 0.0535 0.2372; neighbours 2 P at 1.58 Å
O ×2 at 0.2481 0.4274 0.4972; neighbours 1 P at 1.48 Å, 1 Sb at 2.18 Å
O ×2 at 0.6075 0.8840 0.2758; neighbours 1 P at 1.52 Å, 1 Sb at 2.05 Å
O ×2 at 0.1735 0.3172 0.6622; neighbours 2 P at 1.59 Å
O ×2 at 0.2989 0.5444 0.7370; neighbours 2 P at 1.57–1.59 Å
O ×2 at 0.9612 0.1358 0.5849; neighbours 2 P at 1.58–1.62 Å
O ×2 at 0.1759 0.6861 0.4982; neighbours 1 P at 1.47 Å, 1 Sb at 2.29 Å
O ×2 at 0.9172 0.3498 0.7714; neighbours 1 P at 1.48 Å, 1 Sb at 2.34 Å
O ×2 at 0.0528 0.1805 0.3907; neighbours 2 P at 1.58 Å
O ×2 at 0.7166 0.2065 0.2362; neighbours 1 P at 1.52 Å, 1 Sb at 2.06 Å
O ×2 at 0.0247 0.5259 0.6406; neighbours 1 P at 1.49 Å, 1 Sb at 2.10 Å
O ×2 at 0.5684 0.2973 0.6752; neighbours 1 P at 1.45 Å
O ×2 at 0.0452 0.9444 0.8373; neighbours 1 P at 1.51 Å, 1 Sb at 2.02 Å
O ×2 at 0.4515 0.6987 0.9144; neighbours 2 P at 1.59 Å
O ×2 at 0.5567 0.6540 0.1121; neighbours 2 P at 1.59 Å
O ×2 at 0.8936 0.8348 0.2023; neighbours 1 P at 1.48 Å, 1 Sb at 2.17 Å
O ×2 at 0.6549 0.1732 0.8404; neighbours 2 P at 1.57–1.61 Å
O ×2 at 0.5391 0.6659 0.6878; neighbours 1 P at 1.46 Å
O ×2 at 0.4979 0.0360 0.1435; neighbours 1 P at 1.51 Å, 1 Sb at 2.09 Å
O ×2 at 0.1270 0.2747 0.2107; neighbours 1 P at 1.47 Å, 1 Sb at 2.32 Å
Volume 222.3 Å³ per formula unit, formation energy -36.77 eV per formula unit

### SbP4O12
Space group C2/c (No. 15), 68 atoms in the conventional cell
Cell: a = 12.107 Å, b = 8.356 Å, c = 10.088 Å, β = 121.26 °
Sb ×4 at 0.0000 0.9369 0.2500; neighbours 6 O at 2.05–2.19 Å
P ×8 at 0.0050 0.2699 0.4745; neighbours 4 O at 1.49–1.58 Å
P ×8 at 0.7046 0.9974 0.6896; neighbours 4 O at 1.45–1.61 Å
O ×8 at 0.0413 0.8748 0.9199; neighbours 1 P at 1.49 Å, 1 Sb at 2.19 Å
O ×8 at 0.7437 0.9112 0.8319; neighbours 1 P at 1.45 Å
O ×8 at 0.6956 0.5734 0.8379; neighbours 1 P at 1.51 Å, 1 Sb at 2.05 Å
O ×8 at 0.0264 0.7548 0.4004; neighbours 1 P at 1.51 Å, 1 Sb at 2.05 Å
O ×8 at 0.1189 0.6054 0.0341; neighbours 2 P at 1.58–1.61 Å
O ×8 at 0.8925 0.3595 0.3320; neighbours 2 P at 1.57–1.61 Å
Volume 218.1 Å³ per formula unit, formation energy -35.82 eV per formula unit

### SbPO5
Space group Fddd (No. 70), 112 atoms in the conventional cell, origin choice 2
Cell: a = 7.067 Å, b = 11.644 Å, c = 16.372 Å
Sb ×16 at 0.0000 0.0000 0.0000; neighbours 6 O at 1.88–2.02 Å
P ×16 at 0.8750 0.8750 0.1612; neighbours 4 O at 1.53–1.54 Å
O ×32 at 0.2000 0.8863 0.0347; neighbours 1 P at 1.53 Å, 1 Sb at 2.02 Å
O ×16 at 0.3750 0.8750 0.2982; neighbours 2 Sb at 1.88 Å
O ×32 at 0.6387 0.7316 0.3555; neighbours 1 P at 1.54 Å, 1 Sb at 2.00 Å
Volume 84.2 Å³ per formula unit, formation energy -13.99 eV per formula unit

### SbP2O7
Space group P2_1 (No. 4), 40 atoms in the conventional cell
Cell: a = 9.019 Å, b = 5.055 Å, c = 12.360 Å, β = 101.47 °
Sb ×2 at 0.4892 0.2773 0.2278; neighbours 6 O at 1.91–1.97 Å
Sb ×2 at 0.9963 0.2247 0.7244; neighbours 5 O at 2.03–2.31 Å
P ×2 at 0.2995 0.7627 0.1134; neighbours 4 O at 1.48–1.56 Å
P ×2 at 0.3438 0.2750 0.6216; neighbours 4 O at 1.48–1.59 Å
P ×2 at 0.7939 0.2207 0.1287; neighbours 4 O at 1.47–1.61 Å
P ×2 at 0.7697 0.7359 0.6096; neighbours 4 O at 1.48–1.60 Å
O ×2 at 0.3703 0.4875 0.1087; neighbours 1 P at 1.54 Å, 1 Sb at 1.95 Å
O ×2 at 0.4296 0.9665 0.1369; neighbours 1 P at 1.54 Å, 1 Sb at 1.94 Å
O ×2 at 0.3438 0.8681 0.8393; neighbours 1 P at 1.56 Å, 1 Sb at 1.91 Å
O ×2 at 0.3823 0.5629 0.6588; neighbours 1 P at 1.55 Å, 1 Sb at 1.96 Å
O ×2 at 0.3629 0.2754 0.4966; neighbours 2 P at 1.59 Å
O ×2 at 0.3139 0.2351 0.2936; neighbours 1 P at 1.54 Å, 1 Sb at 1.93 Å
O ×2 at 0.4730 0.0955 0.6795; neighbours 1 P at 1.54 Å, 1 Sb at 1.97 Å
O ×2 at 0.7784 0.9310 0.1295; neighbours 1 P at 1.47 Å
O ×2 at 0.7896 0.3267 0.0051; neighbours 2 P at 1.56–1.61 Å
O ×2 at 0.8047 0.2718 0.8082; neighbours 1 P at 1.48 Å, 1 Sb at 2.20 Å
O ×2 at 0.9381 0.3379 0.1949; neighbours 1 P at 1.51 Å, 1 Sb at 2.22 Å
O ×2 at 0.8700 0.9762 0.6144; neighbours 1 P at 1.51 Å, 1 Sb at 2.03 Å
O ×2 at 0.8466 0.4806 0.6000; neighbours 1 P at 1.48 Å, 1 Sb at 2.24 Å
O ×2 at 0.8103 0.6873 0.3721; neighbours 1 P at 1.48 Å, 1 Sb at 2.31 Å
Volume 138.1 Å³ per formula unit, formation energy -21.44 eV per formula unit

### SbP2O7
Space group P-1 (No. 2), 40 atoms in the conventional cell
Cell: a = 4.871 Å, b = 9.879 Å, c = 11.105 Å, α = 91.40 °, β = 94.18 °, γ = 99.77 °
Sb ×2 at 0.8746 0.2316 0.2404; neighbours 6 O at 1.94–1.98 Å
Sb ×2 at 0.7297 0.7545 0.2592; neighbours 5 O at 2.03–2.45 Å
P ×2 at 0.3054 0.0323 0.1659; neighbours 4 O at 1.46–1.60 Å
P ×2 at 0.2094 0.7657 0.4706; neighbours 4 O at 1.48–1.62 Å
P ×2 at 0.8019 0.4558 0.6772; neighbours 4 O at 1.50–1.59 Å
P ×2 at 0.3475 0.2826 0.0595; neighbours 4 O at 1.46–1.60 Å
O ×2 at 0.8359 0.8866 0.7397; neighbours 1 P at 1.57 Å, 1 Sb at 1.98 Å
O ×2 at 0.5840 0.1646 0.6091; neighbours 1 P at 1.48 Å, 1 Sb at 2.41 Å
O ×2 at 0.8166 0.1125 0.8556; neighbours 1 P at 1.46 Å
O ×2 at 0.9866 0.3837 0.7582; neighbours 1 P at 1.50 Å, 1 Sb at 2.12 Å
O ×2 at 0.2865 0.8015 0.6058; neighbours 1 P at 1.54 Å, 1 Sb at 1.94 Å
O ×2 at 0.5831 0.6556 0.0551; neighbours 1 P at 1.46 Å, 1 Sb at 2.45 Å
O ×2 at 0.7065 0.8820 0.9543; neighbours 2 P at 1.60 Å
O ×2 at 0.4994 0.5690 0.2912; neighbours 1 P at 1.51 Å, 1 Sb at 2.03 Å
O ×2 at 0.3727 0.9452 0.8015; neighbours 1 P at 1.56 Å, 1 Sb at 1.97 Å
O ×2 at 0.0966 0.3898 0.3316; neighbours 1 P at 1.53 Å, 1 Sb at 1.96 Å
O ×2 at 0.5689 0.3195 0.1692; neighbours 1 P at 1.56 Å, 1 Sb at 1.97 Å
O ×2 at 0.7947 0.3982 0.5423; neighbours 2 P at 1.59–1.62 Å
O ×2 at 0.9369 0.6902 0.8990; neighbours 1 P at 1.55 Å, 1 Sb at 1.96 Å
O ×2 at 0.9096 0.7819 0.4367; neighbours 1 P at 1.52 Å, 1 Sb at 2.09 Å
Volume 131.2 Å³ per formula unit, formation energy -21.20 eV per formula unit